Crystal structures (computed, machine-learned potential, ±1.2 kcal/mol per atom)

CsMgH3
Space group R-3m (No. 166), 45 atoms in the conventional cell
Cell: a = 6.152 Å, c = 22.029 Å
Cs ×3 at 0.0000 0.0000 0.0000
Cs ×6 at 0.0000 0.0000 0.7869
Mg ×3 at 0.6667 0.3333 0.8333
Mg ×6 at 0.6667 0.3333 0.9545
H ×9 at 0.8333 0.1667 0.6667
H ×18 at 0.5289 0.4711 0.7742
Volume 80.2 Å³ per formula unit, formation energy -39 kcal/mol
Same arrangement of atoms: CsNiF3, CsCoF3

Ba2TbCeO6
Space group Fm-3m (No. 225), 40 atoms in the conventional cell
Cell: a = 8.701 Å
Ba ×8 at 0.7500 0.7500 0.7500
Tb ×4 at 0.0000 0.5000 0.5000
Ce ×4 at 0.0000 0.5000 0.0000
O ×24 at 0.7541 0.0000 0.0000
Volume 164.7 Å³ per formula unit, formation energy -783 kcal/mol
Same arrangement of atoms: Ba2ZrTiO6, K2NaAsBr6, CoPb2TeO6, Na2LiAuCl6

RbSnS4
Space group Pbcn (No. 60), 96 atoms in the conventional cell
Cell: a = 9.974 Å, b = 19.448 Å, c = 13.619 Å
Rb ×8 at 0.8620 0.1862 0.9735
Rb ×8 at 0.2723 0.9285 0.4647
Sn ×8 at 0.8266 0.6739 0.2301
Sn ×4 at 0.0000 0.0819 0.2500
Sn ×4 at 0.5000 0.2285 0.7500
S ×8 at 0.4369 0.8606 0.1192
S ×8 at 0.5632 0.4900 0.3785
S ×8 at 0.1557 0.9194 0.2107
S ×8 at 0.8585 0.5596 0.8000
S ×8 at 0.7227 0.4253 0.6604
S ×8 at 0.5371 0.8309 0.8746
S ×8 at 0.2318 0.2785 0.3326
S ×8 at 0.3992 0.6764 0.1431
Volume 165.1 Å³ per formula unit, formation energy -98 kcal/mol

Na3HfSnSi2PO12
Space group P1 (No. 1), 120 atoms in the conventional cell
Cell: a = 8.950 Å, b = 8.953 Å, c = 22.072 Å, α = 89.54 °, β = 89.52 °, γ = 60.13 °
Na: neighbours 6 to 8 O at 2.34–3.05 Å
Hf: neighbours 6 O at 1.96–2.19 Å
Si: neighbours 4 O at 1.60–1.65 Å
Sn: neighbours 6 O at 1.94–2.16 Å
P: neighbours 4 O at 1.52–1.54 Å
O: neighbours 0 to 1 P at 1.52–1.54 Å, 0 to 1 Sn at 1.94–2.16 Å, 1 to 3 Na at 2.34–3.05 Å, 0 to 1 Si at 1.60–1.65 Å, 0 to 1 Hf at 1.96–2.19 Å
Volume 255.6 Å³ per formula unit, formation energy -1297 kcal/mol

K2NaCrF6
Space group Fm-3m (No. 225), 40 atoms in the conventional cell
Cell: a = 8.201 Å
K ×8 at 0.7500 0.2500 0.2500
Na ×4 at 0.5000 0.5000 0.0000
Cr ×4 at 0.5000 0.0000 0.0000
F ×24 at 0.0000 0.2685 0.0000
Volume 137.9 Å³ per formula unit, formation energy -722 kcal/mol
Same arrangement of atoms: MgLu2TiO6, Ca2ScVO6, Ba2HgUO6, K2LiCuF6

Na3SbS4O9
Space group P2_1 (No. 4), 68 atoms in the conventional cell
Cell: a = 8.996 Å, b = 12.172 Å, c = 10.408 Å, β = 90.12 °
Na ×2 at 0.4637 0.2000 0.2623
Na ×2 at 0.0359 0.2982 0.7627
Na ×2 at 0.6579 0.3691 0.0881
Na ×2 at 0.8394 0.1395 0.5822
Na ×2 at 0.8939 0.5795 0.8429
Na ×2 at 0.6088 0.9210 0.3401
Sb ×2 at 0.2396 0.0101 0.5062
Sb ×2 at 0.2614 0.4887 0.0091
S ×2 at 0.0692 0.8863 0.5680
S ×2 at 0.4346 0.6098 0.0723
S ×2 at 0.4995 0.9856 0.6528
S ×2 at 0.3012 0.8826 0.2361
S ×2 at 0.2116 0.2417 0.4808
S ×2 at 0.0027 0.5132 0.1565
S ×2 at 0.2007 0.6196 0.7404
S ×2 at 0.2888 0.2573 0.9803
O ×2 at 0.5049 0.8840 0.7283
O ×2 at 0.2346 0.9107 0.1093
O ×2 at 0.2287 0.2886 0.6108
O ×2 at 0.9998 0.6140 0.2335
O ×2 at 0.2678 0.5920 0.6136
O ×2 at 0.2714 0.2094 0.1096
O ×2 at 0.0958 0.1441 0.4941
O ×2 at 0.3453 0.0414 0.6806
O ×2 at 0.2135 0.7950 0.2976
O ×2 at 0.4048 0.3545 0.9952
O ×2 at 0.1557 0.4552 0.1828
O ×2 at 0.2890 0.7061 0.8033
O ×2 at 0.7499 0.0054 0.1829
O ×2 at 0.1552 0.3390 0.9578
O ×2 at 0.5485 0.4490 0.4915
O ×2 at 0.7503 0.4964 0.6860
O ×2 at 0.3454 0.1605 0.4579
O ×2 at 0.9500 0.0511 0.9873
Volume 284.9 Å³ per formula unit, formation energy -573 kcal/mol

Na3BiH8O7
Space group P-1 (No. 2), 38 atoms in the conventional cell
Cell: a = 6.776 Å, b = 7.437 Å, c = 8.107 Å, α = 90.70 °, β = 91.55 °, γ = 115.63 °
Na ×2 at 0.7975 0.8864 0.3667
Na ×2 at 0.6890 0.1369 0.6427
Na ×2 at 0.0528 0.3758 0.3702
Bi ×2 at 0.5416 0.3904 0.3250
H ×2 at 0.0418 0.3506 0.7655
H ×2 at 0.6826 0.1214 0.2252
H ×2 at 0.8592 0.9075 0.7613
H ×2 at 0.1815 0.5336 0.0757
H ×2 at 0.9791 0.3246 0.0358
H ×2 at 0.6024 0.1845 0.9465
H ×2 at 0.7740 0.7862 0.0135
H ×2 at 0.7526 0.9935 0.0095
O ×2 at 0.0888 0.3783 0.6533
O ×2 at 0.5672 0.3772 0.5771
O ×2 at 0.6725 0.1448 0.3415
O ×2 at 0.8128 0.8761 0.6470
O ×2 at 0.1306 0.3886 0.0855
O ×2 at 0.7507 0.2026 0.9315
O ×2 at 0.7402 0.8793 0.0785
Volume 184.1 Å³ per formula unit, formation energy -588 kcal/mol

LiPd2Au
Space group I4/mmm (No. 139), 8 atoms in the conventional cell
Cell: a = 3.869 Å, c = 7.792 Å
Li ×2 at 0.0000 0.0000 0.5000
Pd ×4 at 0.0000 0.5000 0.2500
Au ×2 at 0.0000 0.0000 0.0000
Volume 58.3 Å³ per formula unit, formation energy -24 kcal/mol
Same arrangement of atoms: CdHgTl2, MgPtCu2